## Crystal structures (calculated, from a machine-learned potential, ±0.03 eV/atom)

WTe2
Space group R3m (No. 160), 9 atoms in the conventional cell
Cell: a = 3.514 Å, c = 21.041 Å
Te ×3 at 0.6667 0.3333 0.5372
Te ×3 at 0.3333 0.6667 0.6988
W ×3 at 0.6667 0.3333 0.7847
Volume 75.0 Å³ per formula unit, formation energy -0.135 eV/atom

YTe
Space group P-6m2 (No. 187), 2 atoms in the conventional cell
Cell: a = 4.056 Å, c = 4.010 Å
Y ×1 at 0.0000 0.0000 0.0000
Te ×1 at 0.3333 0.6667 0.5000
Volume 57.1 Å³ per formula unit, formation energy -1.524 eV/atom

YTe3
Space group Cmcm (No. 63), 16 atoms in the conventional cell
Cell: a = 4.284 Å, b = 25.306 Å, c = 4.286 Å
Y ×4 at 0.5000 0.8306 0.7500
Te ×4 at 0.0000 0.5711 0.7500
Te ×4 at 0.0000 0.9288 0.7500
Te ×4 at 0.5000 0.7056 0.7500
Volume 116.2 Å³ per formula unit, formation energy -1.092 eV/atom

YTe
Space group Fm-3m (No. 225), 8 atoms in the conventional cell
Cell: a = 6.085 Å
Y ×4 at 0.0000 0.0000 0.0000
Te ×4 at 0.5000 0.0000 0.0000
Volume 56.3 Å³ per formula unit, formation energy -1.536 eV/atom

YTe2
Space group P4/nmm (No. 129), 6 atoms in the conventional cell, origin choice 2
Cell: a = 4.396 Å, c = 8.738 Å
Y ×2 at 0.2500 0.2500 0.7298
Te ×2 at 0.2500 0.7500 0.0000
Te ×2 at 0.2500 0.2500 0.3709
Volume 84.4 Å³ per formula unit, formation energy -1.384 eV/atom

Y2Te3
Space group Fddd (No. 70), 80 atoms in the conventional cell, origin choice 2
Cell: a = 8.615 Å, b = 12.155 Å, c = 25.793 Å
Y ×16 at 0.6250 0.1250 0.7079
Y ×16 at 0.6250 0.1250 0.3746
Te ×16 at 0.3789 0.6250 0.6250
Te ×32 at 0.8750 0.1236 0.2916
Volume 168.8 Å³ per formula unit, formation energy -1.683 eV/atom